Relaxed crystal structure (computed, from a machine-learned potential, ±0.03 eV/atom)

RbCrF3
Space group P4/mmm (No. 123), 5 atoms in the conventional cell
Cell: a = 4.041 Å, c = 4.531 Å
Rb ×1 at 0.0000 0.0000 0.5000; neighbours 12 F at 2.86–3.04 Å
Cr ×1 at 0.5000 0.5000 0.0000; neighbours 6 F at 2.02–2.27 Å
F ×1 at 0.5000 0.5000 0.5000; neighbours 2 Cr at 2.27 Å, 4 Rb at 2.86 Å
F ×2 at 0.5000 0.0000 0.0000; neighbours 2 Cr at 2.02 Å, 4 Rb at 3.04 Å
Volume 74.0 Å³ per formula unit, formation energy -2.859 eV/atom


Relaxed crystal structure (±3 kJ/mol per atom)

Li3VO3F
Space group C2/c (No. 15), 64 atoms in the conventional cell
Cell: a = 8.309 Å, b = 7.883 Å, c = 9.082 Å, β = 115.97 °
Li ×8 at 0.8162 0.6313 0.6330; neighbours 2 F at 1.92–2.15 Å, 4 O at 1.98–2.13 Å
Li ×8 at 0.1928 0.1203 0.8781; neighbours 1 F at 1.94 Å, 5 O at 2.01–2.14 Å
Li ×8 at 0.0686 0.8761 0.6244; neighbours 2 F at 2.00–2.16 Å, 4 O at 2.01–2.15 Å
V ×8 at 0.5435 0.8672 0.6283; neighbours 5 O at 1.74–2.00 Å, 1 F at 2.22 Å, 1 V at 2.61 Å
O ×8 at 0.8211 0.3799 0.6328; neighbours 2 V at 1.87–1.96 Å, 4 Li at 1.98–2.08 Å
O ×8 at 0.5623 0.6483 0.6202; neighbours 1 V at 1.74 Å, 5 Li at 2.01–2.15 Å
O ×8 at 0.0623 0.6093 0.6152; neighbours 2 V at 1.92–2.00 Å, 4 Li at 2.01–2.13 Å
F ×8 at 0.1889 0.8750 0.8696; neighbours 5 Li at 1.92–2.16 Å, 1 V at 2.22 Å
Volume 66.8 Å³ per formula unit, formation energy -2038 kJ/mol